Crystal structures (calculated, from a machine-learned potential, ±0.03 eV per atom)

Sr6MgW4O18
Space group P1 (No. 1), 29 atoms in the conventional cell
Cell: a = 6.773 Å, b = 7.097 Å, c = 8.883 Å, α = 78.54 °, β = 79.17 °, γ = 85.71 °
Sr ×1; neighbours 9 O at 2.56–3.08 Å
Sr ×1; neighbours 7 O at 2.36–2.99 Å
Sr ×1; neighbours 8 O at 2.37–2.85 Å
Sr ×1; neighbours 8 O at 2.44–2.72 Å
Sr ×1; neighbours 8 O at 2.42–3.27 Å
Sr ×1; neighbours 10 O at 2.43–3.23 Å
Mg ×1; neighbours 5 O at 1.93–2.22 Å
W ×1; neighbours 6 O at 1.83–2.20 Å
W ×1; neighbours 6 O at 1.80–2.10 Å
W ×1; neighbours 6 O at 1.82–2.13 Å
W ×1; neighbours 6 O at 1.78–2.14 Å
O ×1; neighbours 1 W at 1.82 Å, 3 Sr at 2.43–2.88 Å
O ×1; neighbours 1 W at 1.83 Å, 3 Sr at 2.46–2.71 Å
O ×1; neighbours 2 W at 1.98–2.13 Å, 3 Sr at 2.53–2.76 Å
O ×1; neighbours 1 W at 1.81 Å, 3 Sr at 2.56–3.27 Å
O ×1; neighbours 2 W at 2.01–2.13 Å, 3 Sr at 2.36–3.03 Å
O ×1; neighbours 2 W at 2.03–2.10 Å, 2 Sr at 2.42–2.46 Å
O ×1; neighbours 1 W at 1.82 Å, 3 Sr at 2.61–2.78 Å
O ×1; neighbours 1 W at 1.79 Å, 3 Sr at 2.47–2.80 Å
O ×1; neighbours 1 W at 1.92 Å, 1 Mg at 2.22 Å, 3 Sr at 2.54–2.85 Å
O ×1; neighbours 1 W at 1.88 Å, 3 Sr at 2.53–2.56 Å
O ×1; neighbours 1 W at 1.80 Å, 3 Sr at 2.44–2.86 Å
O ×1; neighbours 2 W at 2.03–2.20 Å, 3 Sr at 2.57–2.72 Å
O ×1; neighbours 1 W at 1.87 Å, 1 Mg at 1.98 Å, 3 Sr at 2.65–3.23 Å
O ×1; neighbours 2 W at 2.14–2.20 Å, 1 Mg at 2.16 Å, 2 Sr at 2.52–2.56 Å
O ×1; neighbours 1 W at 1.78 Å, 2 Sr at 2.43–2.70 Å
O ×1; neighbours 2 W at 2.04–2.10 Å, 3 Sr at 2.37–3.08 Å
O ×1; neighbours 1 Mg at 1.93 Å, 1 W at 1.97 Å, 3 Sr at 2.53–2.99 Å
O ×1; neighbours 1 W at 1.91 Å, 1 Mg at 2.02 Å, 2 Sr at 2.44–2.81 Å
Volume 410.7 Å³ per formula unit, formation energy -81.12 eV per formula unit

---

Sr8MgZn4W4O24
Space group P1 (No. 1), 41 atoms in the conventional cell
Cell: a = 7.916 Å, b = 7.930 Å, c = 8.244 Å, α = 90.64 °, β = 90.11 °, γ = 91.24 °
Sr ×1; neighbours 11 O at 2.36–3.36 Å
Sr ×1; neighbours 11 O at 2.43–3.17 Å
Sr ×1; neighbours 9 O at 2.46–2.97 Å
Sr ×1; neighbours 10 O at 2.47–3.27 Å
Sr ×1; neighbours 10 O at 2.41–3.23 Å
Sr ×1; neighbours 11 O at 2.36–3.36 Å
Sr ×1; neighbours 10 O at 2.38–3.23 Å
Sr ×1; neighbours 11 O at 2.51–3.19 Å
Mg ×1; neighbours 5 O at 1.94–2.41 Å
Zn ×1; neighbours 5 O at 2.06–2.22 Å
Zn ×1; neighbours 4 O at 1.88–2.15 Å
Zn ×1; neighbours 6 O at 2.08–2.23 Å
Zn ×1; neighbours 6 O at 2.08–2.16 Å
W ×1; neighbours 6 O at 1.92–2.06 Å
W ×1; neighbours 6 O at 1.89–1.95 Å
W ×1; neighbours 6 O at 1.91–1.94 Å
W ×1; neighbours 6 O at 1.89–2.13 Å
O ×1; neighbours 1 Zn at 1.88 Å, 1 W at 2.03 Å, 2 Sr at 2.38–2.51 Å
O ×1; neighbours 1 W at 1.94 Å, 1 Zn at 2.07 Å, 3 Sr at 2.57–3.02 Å
O ×1; neighbours 1 W at 1.94 Å, 1 Mg at 2.10 Å, 2 Sr at 2.36–2.41 Å
O ×1; neighbours 1 W at 1.89 Å, 1 Mg at 1.95 Å, 4 Sr at 2.54–3.29 Å
O ×1; neighbours 1 W at 1.93 Å, 1 Mg at 1.94 Å, 2 Sr at 2.36–2.43 Å
O ×1; neighbours 1 W at 1.91 Å, 1 Zn at 2.22 Å, 4 Sr at 2.62–3.36 Å
O ×1; neighbours 1 W at 2.06 Å, 2 Zn at 2.06–2.15 Å, 2 Sr at 2.47–2.53 Å
O ×1; neighbours 1 Zn at 1.89 Å, 1 W at 1.95 Å, 3 Sr at 2.47–3.28 Å
O ×1; neighbours 1 W at 1.92 Å, 1 Zn at 2.09 Å, 4 Sr at 2.67–3.36 Å
O ×1; neighbours 1 W at 1.92 Å, 1 Zn at 2.10 Å, 4 Sr at 2.48–3.27 Å
O ×1; neighbours 1 W at 1.94 Å, 1 Zn at 2.07 Å, 4 Sr at 2.66–3.21 Å
O ×1; neighbours 1 Mg at 1.99 Å, 1 W at 2.01 Å, 3 Sr at 2.55–2.87 Å
O ×1; neighbours 1 W at 1.92 Å, 1 Zn at 2.13 Å, 4 Sr at 2.49–3.23 Å
O ×1; neighbours 1 W at 1.92 Å, 1 Zn at 2.09 Å, 3 Sr at 2.68–3.07 Å
O ×1; neighbours 1 W at 1.91 Å, 1 Zn at 2.10 Å, 4 Sr at 2.67–3.07 Å
O ×1; neighbours 1 W at 1.91 Å, 1 Zn at 2.08 Å, 4 Sr at 2.51–3.19 Å
O ×1; neighbours 1 W at 1.92 Å, 1 Zn at 2.20 Å, 4 Sr at 2.51–3.09 Å
O ×1; neighbours 1 W at 2.01 Å, 1 Zn at 2.09 Å, 4 Sr at 2.56–2.81 Å
O ×1; neighbours 1 W at 1.92 Å, 1 Zn at 2.23 Å, 4 Sr at 2.46–3.01 Å
O ×1; neighbours 1 W at 2.03 Å, 1 Zn at 2.16 Å, 4 Sr at 2.51–2.73 Å
O ×1; neighbours 1 W at 1.89 Å, 1 Zn at 2.08 Å, 4 Sr at 2.68–3.17 Å
O ×1; neighbours 1 W at 1.91 Å, 1 Zn at 2.08 Å, 4 Sr at 2.52–3.00 Å
O ×1; neighbours 1 Zn at 1.95 Å, 1 W at 2.13 Å, 1 Mg at 2.41 Å, 3 Sr at 2.69–2.84 Å
O ×1; neighbours 1 W at 1.92 Å, 1 Zn at 2.12 Å, 4 Sr at 2.68–3.23 Å
Volume 517.4 Å³ per formula unit, formation energy -107.26 eV per formula unit

---

Sr2MgZnWO6
Space group P-1 (No. 2), 11 atoms in the conventional cell
Cell: a = 5.353 Å, b = 5.484 Å, c = 5.867 Å, α = 111.71 °, β = 107.07 °, γ = 96.45 °
Sr ×2; neighbours 8 O at 2.45–3.20 Å
Mg ×1; neighbours 6 O at 1.99–2.17 Å
Zn ×1; neighbours 4 O at 1.92–2.19 Å
W ×1; neighbours 6 O at 1.97–2.14 Å
O ×2; neighbours 1 Zn at 1.92 Å, 1 Mg at 1.99 Å, 1 W at 2.14 Å, 2 Sr at 2.52–2.59 Å
O ×2; neighbours 1 Mg at 2.03 Å, 1 W at 2.06 Å, 1 Zn at 2.19 Å, 3 Sr at 2.46–3.07 Å
O ×2; neighbours 1 W at 1.97 Å, 1 Mg at 2.17 Å, 3 Sr at 2.45–3.20 Å
Volume 148.2 Å³ per formula unit, formation energy -26.02 eV per formula unit

---

SrMg14YO16
Space group P4/mmm (No. 123), 32 atoms in the conventional cell
Cell: a = 8.690 Å, c = 4.415 Å
Sr ×1; neighbours 6 O at 2.21–2.35 Å
Y ×1; neighbours 6 O at 2.21 Å
Mg ×2; neighbours 6 O at 1.99–2.21 Å
Mg ×4; neighbours 6 O at 2.07–2.28 Å
Mg ×4; neighbours 6 O at 2.11–2.24 Å
Mg ×4; neighbours 6 O at 2.16–2.21 Å
O ×4; neighbours 5 Mg at 2.12–2.21 Å, 1 Y at 2.22 Å
O ×4; neighbours 5 Mg at 1.99–2.21 Å, 1 Sr at 2.35 Å
O ×4; neighbours 6 Mg at 2.17–2.21 Å
O ×1; neighbours 2 Y at 2.21 Å, 4 Mg at 2.28 Å
O ×2; neighbours 6 Mg at 2.07–2.21 Å
O ×1; neighbours 2 Sr at 2.21 Å, 4 Mg at 2.24 Å
Volume 333.4 Å³ per formula unit, formation energy -94.26 eV per formula unit
Same arrangement of atoms: Mg14ZnNbO16, Mg14CuNbO16, NaMg14LaO16, Mg14FeNbO16